# ZrPd3 polymorphs (computed, machine-learned potential, ±7 meV/atom)

1) P6_3/mmc, 62.3 Å³ per formula unit, energy above the lowest 0 meV/atom
   Zr: 12 Pd at 2.80 Å, 6 Zr at 3.97 Å
   Zr: 12 Pd at 2.80–2.83 Å, 6 Zr at 3.97 Å
   Pd: 8 Pd at 2.80 Å, 4 Zr at 2.80 Å
   Pd: 8 Pd at 2.75–2.85 Å, 4 Zr at 2.80–2.83 Å
2) Pm-3m, 62.2 Å³ per formula unit, energy above the lowest 16 meV/atom
   Zr: 12 Pd at 2.80 Å, 6 Zr at 3.96 Å
   Pd: 8 Pd at 2.80 Å, 4 Zr at 2.80 Å

---

# ZrPdSn polymorphs (±1.9 kJ/mol)

A) F-43m, 62.5 Å³ per formula unit, relative energy 0.0 kJ/mol; a = 6.299 Å
   Zr (0.500, 0.000, 0.000): 4 Pd at 2.73 Å, 6 Sn at 3.15 Å
   Sn (0.000, 0.500, 0.500): 4 Pd at 2.73 Å, 6 Zr at 3.15 Å
   Pd (0.250, 0.750, 0.750): 4 Zr at 2.73 Å, 4 Sn at 2.73 Å

B) F-43m, 65.6 Å³ per formula unit, relative energy 170.7 kJ/mol; a = 6.404 Å
   Zr (0.000, 0.000, 0.000): 4 Sn at 2.77 Å, 6 Pd at 3.20 Å
   Sn (0.750, 0.750, 0.250): 4 Zr at 2.77 Å, 4 Pd at 2.77 Å
   Pd (0.000, 0.500, 0.000): 4 Sn at 2.77 Å, 6 Zr at 3.20 Å

---

# ZrPt polymorphs (±0.3 kcal/mol)

1) Pm-3m, 36.5 Å³ per formula unit, relative energy 8.8 kcal/mol
   Zr: 8 Pt at 2.87 Å, 6 Zr at 3.32 Å
   Pt: 8 Zr at 2.87 Å, 6 Pt at 3.32 Å

2) Cmcm, 37.4 Å³ per formula unit, relative energy 0.0 kcal/mol
   Zr: 7 Pt at 2.76–2.93 Å, 10 Zr at 3.38–4.30 Å
   Pt: 7 Zr at 2.76–2.93 Å, 4 Pt at 2.84–3.38 Å

---

# ZrPtGa polymorphs (±7 meV/atom)

1) P-62c, 51.7 Å³ per formula unit, energy above the lowest 0 meV/atom; a = 7.103 Å, c = 7.094 Å
   Zr (0.387, 0.411, 0.250): 5 Pt at 2.78–2.86 Å, 6 Ga at 2.97–3.15 Å, 6 Zr at 3.52–4.00 Å
   Ga (0.267, 0.000, 0.500): 4 Pt at 2.59–2.65 Å, 6 Zr at 2.97–3.15 Å
   Pt (0.667, 0.333, 0.468): 3 Ga at 2.65 Å, 6 Zr at 2.78–2.86 Å, 1 Pt at 3.09 Å
   Pt (0.000, 0.000, 0.250): 6 Ga at 2.59 Å, 3 Zr at 2.84 Å
2) P-62m, 51.8 Å³ per formula unit, energy above the lowest 14 meV/atom; a = 7.090 Å, c = 3.572 Å
   Zr (0.398, 0.398, 0.500): 5 Pt at 2.81 Å, 6 Ga at 2.99–3.06 Å, 6 Zr at 3.57–3.76 Å
   Ga (0.736, 0.736, 0.000): 4 Pt at 2.59–2.64 Å, 6 Zr at 2.99–3.06 Å
   Pt (0.667, 0.333, 0.000): 3 Ga at 2.64 Å, 6 Zr at 2.81 Å
   Pt (0.000, 0.000, 0.500): 6 Ga at 2.59 Å, 3 Zr at 2.82 Å

---

# ZrRhSb polymorphs

1) F-43m, 66.9 Å³ per formula unit, relative energy 898 meV/atom; a = 6.443 Å
   Zr (0.250, 0.750, 0.750): 4 Rh at 2.79 Å, 4 Sb at 2.79 Å
   Sb (0.000, 0.000, 0.000): 4 Zr at 2.79 Å, 6 Rh at 3.22 Å
   Rh (0.500, 0.000, 0.000): 4 Zr at 2.79 Å, 6 Sb at 3.22 Å
2) F-43m, 60.9 Å³ per formula unit, relative energy 0 meV/atom; a = 6.247 Å
   Zr (0.000, 0.000, 0.500): 4 Rh at 2.70 Å, 6 Sb at 3.12 Å
   Sb (0.500, 0.000, 0.500): 4 Rh at 2.70 Å, 6 Zr at 3.12 Å
   Rh (0.250, 0.750, 0.750): 4 Sb at 2.70 Å, 4 Zr at 2.70 Å

---

# ZrRu2Ga polymorphs (±3 kJ/mol)

a) Fm-3m, 60.7 Å³ per formula unit, relative energy 0.0 kJ/mol; a = 6.239 Å
   Zr (0.500, 0.000, 0.000): 8 Ru at 2.70 Å, 6 Ga at 3.12 Å
   Ga (0.500, 0.500, 0.000): 8 Ru at 2.70 Å, 6 Zr at 3.12 Å
   Ru (0.250, 0.750, 0.250): 4 Zr at 2.70 Å, 4 Ga at 2.70 Å, 6 Ru at 3.12 Å

b) Cm, 61.4 Å³ per formula unit, relative energy 62.5 kJ/mol; a = 9.792 Å, b = 3.215 Å, c = 4.214 Å, β = 112.3 °
   Zr (0.503, 0.000, 0.522): 8 Ru at 2.62–3.30 Å, 4 Ga at 2.91–3.04 Å, 4 Zr at 3.22–4.21 Å
   Ga (0.738, 0.000, 0.216): 7 Ru at 2.65–2.98 Å, 4 Zr at 2.91–3.04 Å
   Ru (0.756, 0.500, 0.731): 4 Ga at 2.65 Å, 6 Ru at 2.78–3.22 Å, 4 Zr at 2.80–3.30 Å
   Ru (0.503, 0.500, 0.031): 4 Zr at 2.62–2.68 Å, 3 Ga at 2.67–2.98 Å, 6 Ru at 2.78–3.22 Å